Crystal structure (computed, from a machine-learned potential, ±0.7 kcal/mol per atom)

N2BrO5F3
Space group C2/c (No. 15), 88 atoms in the conventional cell
Cell: a = 9.798 Å, b = 12.774 Å, c = 10.029 Å, β = 105.49 °
Br ×4 at 0.5000 0.8832 0.2500; neighbours 3 O at 1.60 Å, 2 F at 1.86 Å
Br ×4 at 0.5000 0.5495 0.2500; neighbours 3 O at 1.60 Å, 2 F at 1.86 Å
N ×8 at 0.2202 0.1326 0.0308; neighbours 1 O at 1.08 Å
N ×8 at 0.3949 0.2026 0.3454; neighbours 1 O at 1.07 Å
O ×4 at 0.5000 0.0083 0.2500; neighbours 1 Br at 1.60 Å
O ×4 at 0.5000 0.4240 0.2500; neighbours 1 Br at 1.60 Å
O ×8 at 0.3593 0.2747 0.3790; neighbours 1 N at 1.07 Å
O ×8 at 0.5425 0.6089 0.3955; neighbours 1 Br at 1.60 Å
O ×8 at 0.7301 0.9271 0.0158; neighbours 1 N at 1.08 Å
O ×8 at 0.6127 0.8203 0.1910; neighbours 1 Br at 1.60 Å
F ×8 at 0.6262 0.8822 0.4259; neighbours 1 Br at 1.86 Å
F ×8 at 0.1890 0.0505 0.2475; neighbours 1 Br at 1.86 Å
F ×8 at 0.3743 0.2291 0.1291
Volume 151.2 Å³ per formula unit, formation energy -41 kcal/mol


Crystal structure (±0.03 eV/atom)

### NBrO2F4
Space group Pnma (No. 62), 32 atoms in the conventional cell
Cell: a = 5.647 Å, b = 5.901 Å, c = 13.521 Å
Br ×4 at 0.3363 0.7500 0.3547; neighbours 1 O at 1.57 Å, 4 F at 1.85–1.93 Å
N ×4 at 0.5791 0.7500 0.8570; neighbours 1 O at 1.06 Å
O ×4 at 0.5646 0.7500 0.4213; neighbours 1 Br at 1.57 Å
O ×4 at 0.2455 0.2500 0.1141; neighbours 1 N at 1.06 Å
F ×8 at 0.4649 0.9833 0.2700; neighbours 1 Br at 1.93 Å
F ×8 at 0.1808 0.5348 0.4305; neighbours 1 Br at 1.85 Å
Volume 112.6 Å³ per formula unit, formation energy -0.562 eV/atom